Polymorphs of BaBrCl (computed, from a machine-learned potential, ±1.9 kJ/mol)

a) Pnma, 96.2 Å³ per formula unit, energy above the lowest 22.9 kJ/mol; a = 7.913 Å, b = 4.902 Å, c = 9.924 Å
   Ba (0.230, 0.750, 0.397): 5 Cl at 3.12–3.97 Å, 4 Br at 3.20–3.27 Å
   Br (0.358, 0.250, 0.583): 4 Ba at 3.20–3.27 Å
   Cl (0.012, 0.750, 0.659): 5 Ba at 3.12–3.97 Å
b) F-43m, 103.6 Å³ per formula unit, energy above the lowest 16.5 kJ/mol; a = 7.455 Å
   Ba (0.500, 0.500, 0.500): 4 Cl at 3.23 Å, 4 Br at 3.23 Å
   Br (0.750, 0.250, 0.750): 4 Ba at 3.23 Å
   Cl (0.250, 0.750, 0.250): 4 Ba at 3.23 Å
c) Pnma, 91.1 Å³ per formula unit, energy above the lowest 0.0 kJ/mol; a = 8.103 Å, b = 4.770 Å, c = 9.425 Å
   Ba (0.764, 0.750, 0.622): 4 Cl at 3.07–3.12 Å, 5 Br at 3.36–3.50 Å
   Br (0.530, 0.750, 0.328): 5 Ba at 3.36–3.50 Å
   Cl (0.643, 0.750, 0.933): 4 Ba at 3.07–3.12 Å

* * *

Polymorphs of BaC2O4 (±7 meV/atom)

A) P2_12_12_1, 106.5 Å³ per formula unit, relative energy 375 meV/atom; a = 5.704 Å, b = 8.012 Å, c = 9.320 Å
   Ba (0.221, 0.161, 0.852): 8 O at 2.73–3.16 Å
   C (0.666, 0.888, 0.030): 2 O at 1.16 Å
   C (0.147, 0.162, 0.157): 2 O at 1.29–1.31 Å
   O (0.782, 0.995, 0.987): 1 C at 1.16 Å, 2 Ba at 3.10–3.16 Å
   O (0.555, 0.779, 0.076): 1 C at 1.16 Å, 1 Ba at 3.05 Å
   O (0.035, 0.129, 0.274): 1 C at 1.29 Å, 2 Ba at 2.73–2.80 Å
   O (0.358, 0.098, 0.144): 1 C at 1.31 Å, 3 Ba at 2.83–2.88 Å
B) P-1, 92.7 Å³ per formula unit, relative energy 0 meV/atom; a = 4.370 Å, b = 5.166 Å, c = 8.306 Å, α = 97.4 °, β = 92.6 °, γ = 93.4 °
   Ba (0.195, 0.974, 0.267): 11 O at 2.71–3.47 Å
   C (0.632, 0.508, 0.440): 2 O at 1.25 Å, 1 C at 1.57 Å
   C (0.627, 0.600, 0.977): 2 O at 1.25 Å, 1 C at 1.56 Å
   O (0.721, 0.297, 0.375): 1 C at 1.25 Å, 3 Ba at 2.80–3.47 Å
   O (0.730, 0.736, 0.421): 1 C at 1.26 Å, 3 Ba at 2.76–3.02 Å
   O (0.668, 0.815, 0.067): 1 C at 1.26 Å, 3 Ba at 2.79–3.17 Å
   O (0.771, 0.535, 0.853): 1 C at 1.25 Å, 2 Ba at 2.71–2.84 Å
C) P2_12_12_1, 100.2 Å³ per formula unit, relative energy 14 meV/atom; a = 7.180 Å, b = 7.336 Å, c = 7.607 Å
   Ba (0.109, 0.332, 0.673): 9 O at 2.69–2.90 Å
   C (0.636, 0.257, 0.738): 2 O at 1.24–1.27 Å, 1 C at 1.54 Å
   C (0.319, 0.878, 0.602): 2 O at 1.25 Å, 1 C at 1.54 Å
   O (0.767, 0.158, 0.678): 1 C at 1.27 Å, 3 Ba at 2.77–2.90 Å
   O (0.478, 0.266, 0.671): 1 C at 1.24 Å, 2 Ba at 2.69–2.87 Å
   O (0.433, 0.875, 0.477): 1 C at 1.25 Å, 2 Ba at 2.75–2.78 Å
   O (0.173, 0.970, 0.612): 1 C at 1.25 Å, 2 Ba at 2.73–2.79 Å